## Relaxed crystal structures (computed, machine-learned potential, ±5 kJ/mol per atom)

Dy5BGe3
Space group P6_3/mcm (No. 193), 18 atoms in the conventional cell
Cell: a = 8.521 Å, c = 6.312 Å
Dy ×4 at 0.3333 0.6667 0.0000
Dy ×6 at 0.7613 0.0000 0.7500
Ge ×6 at 0.4007 0.0000 0.7500
B ×2 at 0.0000 0.0000 0.0000
Volume 198.4 Å³ per formula unit, formation energy -659 kJ/mol
Same arrangement of atoms: Nd5Ge3C, Ti5Si3C, Ce5CuSn3, Ce5NiPb3

Co2S3
Space group I4_1/amd (No. 141), 80 atoms in the conventional cell, origin choice 2
Cell: a = 6.620 Å, c = 27.996 Å
Co ×8 at 0.5000 0.7500 0.0420
Co ×16 at 0.5000 0.9958 0.1674
Co ×8 at 0.0000 0.0000 0.0000
S ×16 at 0.5000 0.9793 0.2470
S ×16 at 0.7692 0.2500 0.3367
S ×16 at 0.0000 0.4790 0.0803
Volume 76.7 Å³ per formula unit, formation energy -219 kJ/mol
Same arrangement of atoms: Al2Se3

Mn9Ga2SnC3
Space group Pm (No. 6), 15 atoms in the conventional cell
Cell: a = 4.079 Å, b = 2.926 Å, c = 16.775 Å, β = 91.17 °
Mn ×1 at 0.7811 0.0000 0.9855
Mn ×1 at 0.7548 0.0000 0.6660
Mn ×1 at 0.7047 0.5000 0.3665
Mn ×1 at 0.7696 0.0000 0.8355
Mn ×1 at 0.7392 0.0000 0.5129
Mn ×1 at 0.2863 0.0000 0.0626
Mn ×1 at 0.2768 0.5000 0.9219
Mn ×1 at 0.2472 0.5000 0.5726
Mn ×1 at 0.7850 0.5000 0.1269
Ga ×1 at 0.2169 0.0000 0.4299
Ga ×1 at 0.1860 0.0000 0.2236
Sn ×1 at 0.2625 0.5000 0.7509
C ×1 at 0.2891 0.5000 0.1384
C ×1 at 0.7483 0.5000 0.5857
C ×1 at 0.4526 0.0000 0.3211
Volume 200.1 Å³ per formula unit, formation energy 321 kJ/mol

CoTeSe
Space group P3m1 (No. 156), 3 atoms in the conventional cell
Cell: a = 3.614 Å, c = 5.223 Å
Co ×1 at 0.6667 0.3333 0.9817
Te ×1 at 0.3333 0.6667 0.2573
Se ×1 at 0.0000 0.0000 0.7610
Volume 59.1 Å³ per formula unit, formation energy -87 kJ/mol

LiAlSi
Space group F-43m (No. 216), 12 atoms in the conventional cell
Cell: a = 5.897 Å
Li ×4 at 0.5000 0.0000 0.0000
Al ×4 at 0.5000 0.5000 0.0000
Si ×4 at 0.2500 0.7500 0.7500
Volume 51.3 Å³ per formula unit, formation energy -72 kJ/mol
Same arrangement of atoms: MnRhSb, BeAlB, MnCoTe, CoTlBi

Ce3Pt5Si
Space group Imma (No. 74), 36 atoms in the conventional cell
Cell: a = 7.365 Å, b = 12.883 Å, c = 7.473 Å
Ce ×8 at 0.0000 0.4509 0.2786
Ce ×4 at 0.5000 0.2500 0.8670
Si ×4 at 0.5000 0.2500 0.4639
Pt ×16 at 0.2991 0.3929 0.5631
Pt ×4 at 0.2500 0.2500 0.2500
Volume 177.3 Å³ per formula unit, formation energy -983 kJ/mol